Crystal structures (computed, ±1.2 kcal/mol per atom)

Na2SO9
Space group P1 (No. 1), 48 atoms in the conventional cell
Cell: a = 7.664 Å, b = 8.938 Å, c = 11.601 Å, α = 88.96 °, β = 82.13 °, γ = 84.84 °
Na ×1 at 0.3523 0.4190 0.2508
Na ×1 at 0.7231 0.3614 0.6810
Na ×1 at 0.5088 0.6201 0.4981
Na ×1 at 0.6286 0.3812 0.9777
Na ×1 at 0.7068 0.8683 0.0226
Na ×1 at 0.1345 0.2455 0.4813
Na ×1 at 0.8081 0.2152 0.2311
Na ×1 at 0.2721 0.2199 0.7416
S ×1 at 0.3753 0.5301 0.7621
S ×1 at 0.7233 0.5839 0.2256
S ×1 at 0.3819 0.6582 0.0030
S ×1 at 0.4931 0.3016 0.4663
O ×1 at 0.5393 0.2316 0.3515
O ×1 at 0.2999 0.6365 0.8740
O ×1 at 0.4248 0.1928 0.5545
O ×1 at 0.8045 0.7021 0.1553
O ×1 at 0.9296 0.7071 0.7669
O ×1 at 0.0721 0.2981 0.2885
O ×1 at 0.6416 0.1218 0.9902
O ×1 at 0.2164 0.8046 0.5349
O ×1 at 0.1362 0.6789 0.2924
O ×1 at 0.9763 0.3071 0.7650
O ×1 at 0.1928 0.0378 0.0201
O ×1 at 0.6263 0.8909 0.4932
O ×1 at 0.8817 0.6396 0.5064
O ×1 at 0.9829 0.4734 0.9654
O ×1 at 0.6793 0.0227 0.7228
O ×1 at 0.4316 0.9703 0.2052
O ×1 at 0.9645 0.5357 0.5472
O ×1 at 0.0620 0.3624 0.9995
O ×1 at 0.4021 0.9487 0.3084
O ×1 at 0.5351 0.9863 0.7615
O ×1 at 0.3581 0.5126 0.0633
O ×1 at 0.6464 0.3689 0.5011
O ×1 at 0.5568 0.6349 0.2988
O ×1 at 0.4595 0.3880 0.8122
O ×1 at 0.5735 0.6676 0.9647
O ×1 at 0.3482 0.4231 0.4577
O ×1 at 0.5209 0.6071 0.6946
O ×1 at 0.7051 0.4467 0.1615
O ×1 at 0.1506 0.9189 0.5821
O ×1 at 0.7710 0.1063 0.0583
O ×1 at 0.9344 0.8016 0.8388
O ×1 at 0.0479 0.1553 0.3225
O ×1 at 0.7517 0.9502 0.4452
O ×1 at 0.1804 0.0319 0.9180
O ×1 at 0.0896 0.8075 0.2708
O ×1 at 0.9988 0.2263 0.6664
Volume 196.0 Å³ per formula unit, formation energy -248 kcal/mol

SmCrO3
Space group Pm-3m (No. 221), 5 atoms in the conventional cell
Cell: a = 3.804 Å
Sm ×1 at 0.0000 0.0000 0.0000
Cr ×1 at 0.5000 0.5000 0.5000
O ×3 at 0.0000 0.5000 0.5000
Volume 55.1 Å³ per formula unit, formation energy -345 kcal/mol
Same arrangement of atoms: CeMnO3, BeNpO3, CuSmO3, Sr3PN

NdZrO3
Space group I-4m2 (No. 119), 40 atoms in the conventional cell
Cell: a = 7.447 Å, c = 10.689 Å
Nd ×8 at 0.5000 0.7566 0.6188
Zr ×8 at 0.2472 0.0000 0.3798
O ×8 at 0.2210 0.2210 0.5000
O ×8 at 0.7066 0.7934 0.2500
O ×4 at 0.0000 0.5000 0.5317
O ×2 at 0.5000 0.0000 0.7500
O ×2 at 0.5000 0.5000 0.5000
Volume 74.1 Å³ per formula unit, formation energy -408 kcal/mol

Tb3Ga5
Space group Pnma (No. 62), 32 atoms in the conventional cell
Cell: a = 11.392 Å, b = 9.646 Å, c = 6.077 Å
Tb ×4 at 0.0743 0.7500 0.3482
Tb ×8 at 0.3518 0.5100 0.3877
Ga ×8 at 0.0901 0.0530 0.3730
Ga ×4 at 0.2529 0.7500 0.6740
Ga ×4 at 0.0048 0.7500 0.8699
Ga ×4 at 0.3014 0.7500 0.0981
Volume 166.9 Å³ per formula unit, formation energy -138 kcal/mol